Relaxed crystal structures (calculated, ±0.03 eV per atom)

### CuSO7
Space group Cc (No. 9), 36 atoms in the conventional cell
Cell: a = 8.969 Å, b = 7.176 Å, c = 7.967 Å, β = 112.90 °
Cu ×4 at 0.8349 0.0991 0.1821; neighbours 4 O at 1.75–1.89 Å
S ×4 at 0.5667 0.4049 0.0820; neighbours 4 O at 1.42–1.53 Å
O ×4 at 0.6996 0.2828 0.2016; neighbours 1 S at 1.49 Å, 1 Cu at 1.84 Å
O ×4 at 0.4508 0.0355 0.5946; neighbours 1 O at 1.21 Å
O ×4 at 0.4973 0.3135 0.9011; neighbours 1 S at 1.48 Å, 1 Cu at 1.89 Å
O ×4 at 0.7075 0.0336 0.9604; neighbours 1 Cu at 1.75 Å
O ×4 at 0.1124 0.0937 0.0787; neighbours 1 S at 1.42 Å
O ×4 at 0.3826 0.9126 0.9389; neighbours 1 O at 1.21 Å
O ×4 at 0.4428 0.3877 0.1697; neighbours 1 S at 1.53 Å, 1 Cu at 1.82 Å
Volume 118.1 Å³ per formula unit, formation energy −5.14 eV per formula unit

### Li2NiFe3O8
Space group P2_13 (No. 198), 56 atoms in the conventional cell
Cell: a = 8.072 Å
Li ×4 at 0.6255 0.3745 0.8745; neighbours 6 O at 2.07 Å
Li ×4 at 0.7521 0.2521 0.2479; neighbours 4 O at 1.92 Å
Fe ×12 at 0.6257 0.1213 0.6203; neighbours 6 O at 1.82–1.96 Å
Ni ×4 at 0.4941 0.0059 0.9941; neighbours 4 O at 1.91–1.93 Å
O ×12 at 0.5997 0.6289 0.8930; neighbours 2 Fe at 1.82–1.85 Å, 2 Li at 1.93–2.07 Å
O ×4 at 0.6148 0.1148 0.3852; neighbours 3 Fe at 1.90 Å, 1 Li at 1.92 Å
O ×12 at 0.6188 0.6488 0.3552; neighbours 2 Fe at 1.87–1.90 Å, 1 Ni at 1.91 Å, 1 Li at 2.08 Å
O ×4 at 0.6324 0.8676 0.1324; neighbours 1 Ni at 1.93 Å, 3 Fe at 1.96 Å
Volume 131.5 Å³ per formula unit, formation energy −21.33 eV per formula unit

### Ba2Sr6Co3Cu5O20
Space group P1 (No. 1), 144 atoms in the conventional cell
Cell: a = 10.801 Å, b = 10.802 Å, c = 17.557 Å, α = 107.45 °, β = 107.19 °, γ = 91.13 °
Ba: neighbours 9 to 11 O at 2.64–3.04 Å
Sr: neighbours 9 to 11 O at 2.48–3.27 Å
Co: neighbours 5 to 6 O at 1.77–2.29 Å
Cu: neighbours 3 to 6 O at 1.75–2.39 Å
O: neighbours 0 to 2 Cu at 1.75–2.39 Å, 0 to 4 Sr at 2.48–3.27 Å, 0 to 2 Co at 1.77–2.29 Å, 0 to 4 Ba at 2.64–3.04 Å
Volume 463.4 Å³ per formula unit, formation energy −66.63 eV per formula unit

### Na4MgAlP3O12
Space group R3c (No. 161), 126 atoms in the conventional cell
Cell: a = 8.732 Å, c = 20.889 Å
Na ×18 at 0.9735 0.6734 0.9144; neighbours 8 O at 2.36–2.99 Å
Na ×6 at 0.6667 0.3333 0.8310; neighbours 6 O at 2.36 Å
Mg ×6 at 0.6667 0.3333 0.6868; neighbours 6 O at 1.96–2.07 Å
Al ×6 at 0.6667 0.3333 0.9800; neighbours 6 O at 1.91–1.97 Å
P ×18 at 0.6227 0.6577 0.9174; neighbours 4 O at 1.50–1.55 Å
O ×18 at 0.8685 0.3388 0.6440; neighbours 1 P at 1.50 Å, 1 Mg at 1.96 Å, 2 Na at 2.39–2.99 Å
O ×18 at 0.4639 0.3052 0.0247; neighbours 1 P at 1.55 Å, 1 Al at 1.91 Å, 2 Na at 2.59–2.82 Å
O ×18 at 0.6787 0.1530 0.7482; neighbours 1 P at 1.53 Å, 1 Mg at 2.07 Å, 3 Na at 2.36–2.42 Å
O ×18 at 0.6394 0.4890 0.9187; neighbours 1 P at 1.55 Å, 1 Al at 1.97 Å, 3 Na at 2.36–2.53 Å
Volume 229.9 Å³ per formula unit, formation energy −58.21 eV per formula unit

### LiBBr2
Space group P1 (No. 1), 4 atoms in the conventional cell
Cell: a = 3.982 Å, b = 5.175 Å, c = 6.081 Å, α = 104.25 °, β = 106.12 °, γ = 109.16 °
Li ×1 at 0.3004 0.5630 0.4121; neighbours 3 Br at 2.61–2.66 Å
B ×1 at 0.6082 0.9829 0.3662; neighbours 2 Br at 2.01–2.07 Å
Br ×1 at 0.7607 0.0543 0.0908; neighbours 1 B at 2.01 Å, 1 Li at 2.61 Å
Br ×1 at 0.8307 0.3998 0.6308; neighbours 1 B at 2.07 Å, 2 Li at 2.62–2.66 Å
Volume 105.6 Å³ per formula unit, formation energy −1.10 eV per formula unit

### Na5Al3ZrP6O24
Space group P1 (No. 1), 117 atoms in the conventional cell
Cell: a = 8.539 Å, b = 8.542 Å, c = 21.482 Å, α = 90.15 °, β = 90.06 °, γ = 119.89 °
Na: neighbours 6 to 9 O at 2.25–3.00 Å
Zr: neighbours 6 O at 1.99–2.13 Å
Al: neighbours 6 O at 1.80–2.03 Å
P: neighbours 4 O at 1.50–1.57 Å
O: neighbours 1 P at 1.50–1.57 Å, 0 to 1 Al at 1.80–2.03 Å, 0 to 3 Na at 2.25–3.00 Å, 0 to 1 Zr at 1.99–2.13 Å
Volume 452.8 Å³ per formula unit, formation energy −111.97 eV per formula unit